Relaxed crystal structures (calculated, ±1.2 kcal/mol per atom)

### Fe2H54N18Cl4O
Space group P-1 (No. 2), 79 atoms in the conventional cell
Cell: a = 8.425 Å, b = 9.359 Å, c = 10.550 Å, α = 112.90 °, β = 105.93 °, γ = 93.47 °
Fe ×2 at 0.3743 0.3738 0.5419
H ×2 at 0.1455 0.3654 0.3059
H ×2 at 0.0313 0.3440 0.4040
H ×2 at 0.1364 0.5199 0.4446
H ×2 at 0.3424 0.1951 0.2695
H ×2 at 0.4789 0.1311 0.3673
H ×2 at 0.2727 0.0691 0.3241
H ×2 at 0.3198 0.6559 0.6924
H ×2 at 0.4782 0.6205 0.7979
H ×2 at 0.2838 0.5543 0.7829
H ×2 at 0.6546 0.2648 0.6204
H ×2 at 0.5555 0.2669 0.7378
H ×2 at 0.6586 0.4318 0.7531
H ×2 at 0.2309 0.2813 0.7091
H ×2 at 0.0918 0.2076 0.5476
H ×2 at 0.2455 0.1172 0.5843
H ×2 at 0.5818 0.1386 0.9219
H ×2 at 0.4152 0.2177 0.9277
H ×2 at 0.4033 0.0557 0.7901
H ×2 at 0.9286 0.1538 0.0680
H ×2 at 0.8010 0.9879 0.0116
H ×2 at 0.8087 0.1354 0.1607
H ×2 at 0.0829 0.8484 0.3244
H ×2 at 0.0086 0.8464 0.1628
H ×2 at 0.9749 0.9798 0.3017
H ×2 at 0.2174 0.6394 0.9837
H ×2 at 0.1690 0.4566 0.9581
H ×2 at 0.0302 0.5409 0.8857
N ×2 at 0.1404 0.4025 0.4092
N ×2 at 0.3651 0.1645 0.3549
N ×2 at 0.3591 0.5724 0.7268
N ×2 at 0.5841 0.3253 0.6799
N ×2 at 0.2171 0.2260 0.6015
N ×2 at 0.4794 0.1619 0.8597
N ×2 at 0.8112 0.1073 0.0582
N ×2 at 0.0632 0.9182 0.2703
N ×2 at 0.1530 0.5305 0.9078
Cl ×2 at 0.8018 0.1844 0.4305
Cl ×2 at 0.7811 0.7003 0.9061
O ×1 at 0.5000 0.5000 0.5000
Volume 723.6 Å³ per formula unit, formation energy -809 kcal/mol

### BeBi12O20
Space group C2 (No. 5), 66 atoms in the conventional cell
Cell: a = 14.006 Å, b = 10.072 Å, c = 9.932 Å, β = 134.56 °
Be ×2 at 0.5000 0.4861 0.5000
Bi ×4 at 0.8109 0.4886 0.6292
Bi ×4 at 0.5157 0.3258 0.2001
Bi ×4 at 0.1826 0.5170 0.0166
Bi ×4 at 0.1786 0.3332 0.6950
Bi ×4 at 0.1714 0.7000 0.6678
Bi ×4 at 0.9880 0.1772 0.1778
O ×4 at 0.9852 0.3680 0.7291
O ×4 at 0.3675 0.2508 0.8549
O ×4 at 0.1966 0.1949 0.8925
O ×4 at 0.7019 0.2985 0.5055
O ×4 at 0.0144 0.6353 0.7583
O ×4 at 0.3866 0.4001 0.3068
O ×4 at 0.4123 0.5763 0.5275
O ×4 at 0.2603 0.4817 0.9035
O ×4 at 0.2425 0.0077 0.3683
O ×4 at 0.8723 0.2489 0.8901
Volume 499.2 Å³ per formula unit, formation energy -911 kcal/mol

### Mg14CdAl
Space group P-6m2 (No. 187), 16 atoms in the conventional cell
Cell: a = 6.294 Å, c = 10.224 Å
Mg ×3 at 0.6653 0.8327 0.0000
Mg ×3 at 0.6656 0.8328 0.5000
Mg ×6 at 0.8318 0.1682 0.2481
Mg ×2 at 0.3333 0.6667 0.2496
Al ×1 at 0.6667 0.3333 0.0000
Cd ×1 at 0.6667 0.3333 0.5000
Volume 350.7 Å³ per formula unit, formation energy -2 kcal/mol

### CaZnSi
Space group P6_3/mmc (No. 194), 6 atoms in the conventional cell
Cell: a = 4.226 Å, c = 8.154 Å
Ca ×2 at 0.0000 0.0000 0.5000
Zn ×2 at 0.3333 0.6667 0.2500
Si ×2 at 0.6667 0.3333 0.2500
Volume 63.0 Å³ per formula unit, formation energy -31 kcal/mol

### Na3W
Space group I4/mmm (No. 139), 8 atoms in the conventional cell
Cell: a = 4.875 Å, c = 9.615 Å
Na ×4 at 0.0000 0.5000 0.2500
Na ×2 at 0.0000 0.0000 0.5000
W ×2 at 0.0000 0.0000 0.0000
Volume 114.3 Å³ per formula unit, formation energy 128 kcal/mol

### TiAsTe
Space group Immm (No. 71), 12 atoms in the conventional cell
Cell: a = 3.540 Å, b = 5.234 Å, c = 12.799 Å
Ti ×4 at 0.0000 0.5000 0.8820
Te ×4 at 0.5000 0.5000 0.7091
As ×4 at 0.0000 0.7430 0.5000
Volume 59.3 Å³ per formula unit, formation energy -55 kcal/mol

### AgCrTiS4
Space group P1 (No. 1), 28 atoms in the conventional cell
Cell: a = 6.391 Å, b = 7.571 Å, c = 12.308 Å, α = 99.27 °, β = 95.34 °, γ = 90.65 °
Ti ×1 at 0.1470 0.7025 0.3012
Ti ×1 at 0.7759 0.1130 0.0006
Ti ×1 at 0.2351 0.8984 0.0004
Ti ×1 at 0.3564 0.5476 0.7008
Cr ×1 at 0.8435 0.2917 0.7068
Cr ×1 at 0.6235 0.4580 0.2893
Cr ×1 at 0.6503 0.9589 0.3019
Cr ×1 at 0.3647 0.0515 0.6994
Ag ×1 at 0.8706 0.7921 0.6782
Ag ×1 at 0.1052 0.1675 0.3263
Ag ×1 at 0.7534 0.6484 0.0004
Ag ×1 at 0.2615 0.3627 0.0006
S ×1 at 0.8757 0.3351 0.8887
S ×1 at 0.1422 0.6748 0.1170
S ×1 at 0.9191 0.8729 0.8873
S ×1 at 0.0939 0.1341 0.1146
S ×1 at 0.7515 0.2377 0.3735
S ×1 at 0.2280 0.7717 0.6163
S ×1 at 0.8131 0.7166 0.3667
S ×1 at 0.1650 0.2779 0.6347
S ×1 at 0.6703 0.0489 0.6235
S ×1 at 0.3451 0.9442 0.3835
S ×1 at 0.6716 0.5037 0.6282
S ×1 at 0.3093 0.4665 0.3617
S ×1 at 0.5870 0.9413 0.1135
S ×1 at 0.4251 0.0706 0.8887
S ×1 at 0.6442 0.3928 0.1110
S ×1 at 0.3718 0.6190 0.8853
Volume 146.3 Å³ per formula unit, formation energy -113 kcal/mol

### Ba2TbMoO6
Space group Fm-3m (No. 225), 40 atoms in the conventional cell
Cell: a = 8.391 Å
Ba ×8 at 0.2500 0.7500 0.2500
Tb ×4 at 0.5000 0.5000 0.0000
Mo ×4 at 0.0000 0.0000 0.5000
O ×24 at 0.2341 0.5000 0.0000
Volume 147.7 Å³ per formula unit, formation energy -707 kcal/mol

Relaxed crystal structures (±3 kJ/mol per atom)

### Y2Ge2O7
Space group P4_32_12 (No. 96), 44 atoms in the conventional cell
Cell: a = 6.785 Å, c = 12.349 Å
Y ×8; neighbours 7 O at 2.21–2.54 Å
Ge ×8; neighbours 4 O at 1.73–1.78 Å
O ×8; neighbours 1 Ge at 1.73 Å, 2 Y at 2.24–2.27 Å
O ×8; neighbours 1 Ge at 1.78 Å, 3 Y at 2.28–2.54 Å
O ×4; neighbours 2 Ge at 1.76 Å
O ×8; neighbours 1 Ge at 1.73 Å, 2 Y at 2.21–2.36 Å
Volume 142.1 Å³ per formula unit, formation energy -3189 kJ/mol

### LiCo2OF3
Space group Imm2 (No. 44), 56 atoms in the conventional cell
Cell: a = 5.839 Å, b = 12.256 Å, c = 8.497 Å
Li ×4; neighbours 3 F at 1.88–1.91 Å, 1 O at 1.93 Å
Li ×4; neighbours 4 F at 1.83–1.98 Å
Co ×4; neighbours 1 O at 1.92 Å, 5 F at 2.08 Å
Co ×8; neighbours 3 O at 1.97–2.11 Å, 3 F at 2.11–2.21 Å
Co ×2; neighbours 5 F at 1.93–2.09 Å, 1 O at 2.03 Å
Co ×2; neighbours 5 F at 1.95–2.09 Å, 1 O at 2.02 Å
O ×4; neighbours 3 Co at 1.92–1.97 Å, 1 Li at 1.93 Å
O ×2; neighbours 5 Co at 2.03–2.11 Å
O ×2; neighbours 5 Co at 2.02–2.04 Å
F ×8; neighbours 1 Li at 1.91 Å, 3 Co at 2.08–2.21 Å
F ×2; neighbours 2 Li at 1.88 Å, 1 Co at 1.93 Å
F ×8; neighbours 1 Li at 1.89 Å, 3 Co at 2.08–2.16 Å
F ×4; neighbours 1 Li at 1.98 Å, 3 Co at 2.08–2.11 Å
F ×2; neighbours 2 Li at 1.83 Å, 1 Co at 1.95 Å
Volume 76.0 Å³ per formula unit, formation energy -1477 kJ/mol

### K4NiP6O25
Space group P1 (No. 1), 36 atoms in the conventional cell
Cell: a = 7.264 Å, b = 7.313 Å, c = 11.597 Å, α = 94.27 °, β = 101.10 °, γ = 115.75 °
K ×1; neighbours 8 O at 2.62–3.53 Å
K ×1; neighbours 8 O at 2.62–3.52 Å
K ×1; neighbours 9 O at 2.66–3.51 Å
K ×1; neighbours 7 O at 2.59–3.31 Å
Ni ×1; neighbours 6 O at 1.75–2.23 Å
P ×1; neighbours 4 O at 1.47–1.63 Å
P ×1; neighbours 4 O at 1.48–1.63 Å
P ×1; neighbours 4 O at 1.47–1.61 Å
P ×1; neighbours 4 O at 1.47–1.61 Å
P ×1; neighbours 4 O at 1.47–1.62 Å
P ×1; neighbours 4 O at 1.47–1.62 Å
O ×1; neighbours 2 P at 1.61–1.63 Å, 2 K at 2.95–3.38 Å
O ×1; neighbours 2 P at 1.61 Å, 2 K at 3.41–3.52 Å
O ×1; neighbours 2 P at 1.62 Å, 2 K at 2.76–3.53 Å
O ×1; neighbours 2 P at 1.60–1.62 Å, 1 K at 3.26 Å
O ×1; neighbours 2 P at 1.61 Å
O ×1; neighbours 2 P at 1.60 Å
O ×1; neighbours 1 P at 1.48 Å, 3 K at 2.70–2.75 Å
O ×1; neighbours 1 P at 1.48 Å, 3 K at 2.70–2.82 Å
O ×1; neighbours 1 P at 1.47 Å, 2 K at 2.62–2.70 Å
O ×1; neighbours 1 P at 1.48 Å, 2 K at 2.62–2.67 Å
O ×1; neighbours 1 P at 1.50 Å, 1 Ni at 2.02 Å, 1 K at 2.91 Å
O ×1; neighbours 1 P at 1.50 Å, 1 K at 2.59 Å
O ×1; neighbours 1 P at 1.48 Å, 1 Ni at 1.96 Å, 1 K at 3.31 Å
O ×1; neighbours 1 P at 1.50 Å, 1 Ni at 2.01 Å, 1 K at 2.71 Å
O ×1; neighbours 1 P at 1.47 Å, 2 K at 2.63–2.75 Å
O ×1; neighbours 1 P at 1.47 Å, 2 K at 2.66–2.70 Å
O ×1; neighbours 1 P at 1.47 Å, 2 K at 2.71 Å
O ×1; neighbours 1 P at 1.47 Å, 2 K at 2.66–2.87 Å
O ×1; neighbours 1 Ni at 1.75 Å
O ×1; neighbours 1 Ni at 2.01 Å
O ×1; neighbours 1 O at 1.20 Å
O ×1; neighbours 1 O at 1.19 Å
O ×1; neighbours 1 O at 1.20 Å, 1 K at 3.29 Å
O ×1; neighbours 1 O at 1.19 Å, 1 K at 3.51 Å
O ×1; neighbours 1 Ni at 2.23 Å, 1 K at 2.73 Å
Volume 535.8 Å³ per formula unit, formation energy -6117 kJ/mol